Crystal structures (computed, from a machine-learned potential, ±1.2 kcal/mol per atom)

### Tm2C
Space group R-3m (No. 166), 9 atoms in the conventional cell
Cell: a = 3.516 Å, c = 17.644 Å
Tm ×6 at 0.6667 0.3333 0.5749; neighbours 3 C at 2.42 Å, 12 Tm at 3.33–3.82 Å
C ×3 at 0.0000 0.0000 0.5000; neighbours 6 Tm at 2.42 Å
Volume 63.0 Å³ per formula unit, formation energy -32 kcal/mol

### TbIr2Ge2
Space group P4/nmm (No. 129), 10 atoms in the conventional cell, origin choice 2
Cell: a = 4.175 Å, c = 10.017 Å
Tb ×2 at 0.7500 0.7500 0.2535; neighbours 9 Ir at 3.18–3.76 Å, 9 Ge at 3.19–3.87 Å, 4 Tb at 4.18 Å
Ge ×2 at 0.7500 0.2500 0.5000; neighbours 4 Ir at 2.46 Å, 4 Tb at 3.23 Å
Ge ×2 at 0.7500 0.7500 0.8676; neighbours 5 Ir at 2.39–2.47 Å, 5 Tb at 3.19–3.87 Å
Ir ×2 at 0.7500 0.2500 0.0000; neighbours 4 Ge at 2.47 Å, 4 Ir at 2.95 Å, 4 Tb at 3.29 Å
Ir ×2 at 0.7500 0.7500 0.6291; neighbours 5 Ge at 2.39–2.46 Å, 5 Tb at 3.18–3.76 Å
Volume 87.3 Å³ per formula unit, formation energy -93 kcal/mol